# Relaxed crystal structures (calculated, ±0.03 eV per atom)

### CaW5O7
Space group Cmc2_1 (No. 36), 52 atoms in the conventional cell
Cell: a = 2.855 Å, b = 11.512 Å, c = 17.521 Å
Ca ×4 at 0.0000 0.2607 0.2534; neighbours 7 O at 2.23–2.49 Å
W ×4 at 0.5000 0.3510 0.4294; neighbours 4 O at 2.12–2.43 Å, 5 W at 2.64–2.86 Å
W ×4 at 0.5000 0.4491 0.8553; neighbours 6 O at 1.94–2.25 Å, 5 W at 2.64–2.87 Å
W ×4 at 0.5000 0.0162 0.4953; neighbours 2 O at 2.08 Å, 8 W at 2.64–2.87 Å
W ×4 at 0.0000 0.0577 0.1324; neighbours 6 O at 1.97–2.38 Å, 3 W at 2.76–2.86 Å
W ×4 at 0.0000 0.1692 0.5807; neighbours 6 O at 2.08–2.12 Å, 5 W at 2.72–2.86 Å
O ×4 at 0.0000 0.2132 0.0426; neighbours 4 W at 2.08–2.38 Å
O ×4 at 0.5000 0.3613 0.9639; neighbours 4 W at 2.08–2.15 Å
O ×4 at 0.5000 0.1918 0.1591; neighbours 3 W at 2.11–2.15 Å, 2 Ca at 2.32 Å
O ×4 at 0.0000 0.3156 0.8440; neighbours 3 W at 2.11–2.43 Å, 2 Ca at 2.31 Å
O ×4 at 0.0000 0.3980 0.1584; neighbours 4 W at 2.12–2.37 Å, 1 Ca at 2.29 Å
O ×4 at 0.5000 0.0989 0.8407; neighbours 4 W at 2.19–2.25 Å, 1 Ca at 2.23 Å
O ×4 at 0.0000 0.0447 0.2447; neighbours 2 W at 1.94–1.97 Å, 1 Ca at 2.49 Å
Volume 144.0 Å³ per formula unit, formation energy -19.28 eV per formula unit

### CaW2O4
Space group P1 (No. 1), 42 atoms in the conventional cell
Cell: a = 5.798 Å, b = 6.369 Å, c = 15.880 Å, α = 85.25 °, β = 89.62 °, γ = 64.04 °
Ca ×1 at 0.3147 0.8602 0.0331; neighbours 4 O at 2.17–2.24 Å
Ca ×1 at 0.6515 0.1805 0.3288; neighbours 6 O at 2.28–2.40 Å
Ca ×1 at 0.8071 0.8387 0.1623; neighbours 6 O at 2.27–2.38 Å
Ca ×1 at 0.3474 0.8167 0.6699; neighbours 6 O at 2.28–2.36 Å
Ca ×1 at 0.4942 0.5029 0.5019; neighbours 6 O at 2.26–2.42 Å
Ca ×1 at 0.2266 0.1531 0.8274; neighbours 6 O at 2.20–2.33 Å
W ×1 at 0.8486 0.3429 0.1634; neighbours 6 O at 2.05–2.21 Å, 1 W at 2.48 Å
W ×1 at 0.0500 0.5630 0.3641; neighbours 4 O at 1.92–2.63 Å, 1 W at 2.38 Å
W ×1 at 0.9900 0.5217 0.9797; neighbours 6 O at 2.04–2.16 Å, 2 W at 2.58 Å
W ×1 at 0.2753 0.3456 0.1649; neighbours 6 O at 1.94–2.14 Å, 1 W at 2.48 Å
W ×1 at 0.5197 0.9986 0.5037; neighbours 6 O at 2.06–2.17 Å, 1 W at 2.53 Å
W ×1 at 0.7227 0.2258 0.7045; neighbours 4 O at 1.96–2.48 Å, 1 W at 2.39 Å
W ×1 at 0.9543 0.0039 0.5026; neighbours 6 O at 1.91–2.24 Å, 1 W at 2.53 Å
W ×1 at 0.1527 0.6597 0.8447; neighbours 6 O at 2.03–2.19 Å, 2 W at 2.54–2.58 Å
W ×1 at 0.2765 0.7773 0.3111; neighbours 4 O at 2.00–2.60 Å, 1 W at 2.38 Å
W ×1 at 0.7149 0.6588 0.8408; neighbours 6 O at 1.97–2.19 Å, 2 W at 2.54–2.59 Å
W ×1 at 0.9615 0.4219 0.6427; neighbours 4 O at 1.95–2.68 Å, 1 W at 2.39 Å
W ×1 at 0.7065 0.1528 0.9817; neighbours 4 O at 1.94–2.15 Å
O ×1 at 0.7099 0.6154 0.0692; neighbours 2 W at 2.06 Å, 2 Ca at 2.18–2.36 Å
O ×1 at 0.9917 0.4798 0.2507; neighbours 3 W at 1.99–2.06 Å, 1 Ca at 2.38 Å
O ×1 at 0.1504 0.6228 0.0748; neighbours 2 W at 2.04–2.07 Å, 2 Ca at 2.17–2.38 Å
O ×1 at 0.1316 0.2249 0.0740; neighbours 3 W at 2.03–2.16 Å, 1 Ca at 2.24 Å
O ×1 at 0.3252 0.3045 0.4261; neighbours 2 W at 1.92–2.07 Å, 2 Ca at 2.31–2.33 Å
O ×1 at 0.4751 0.5088 0.2251; neighbours 3 W at 2.14–2.21 Å, 1 Ca at 2.39 Å
O ×1 at 0.6757 0.1344 0.5895; neighbours 3 W at 2.02–2.08 Å, 1 Ca at 2.42 Å
O ×1 at 0.4514 0.0518 0.2342; neighbours 2 W at 1.94–2.60 Å, 2 Ca at 2.27–2.31 Å
O ×1 at 0.8516 0.2868 0.4285; neighbours 2 W at 1.92–2.63 Å, 2 Ca at 2.28–2.30 Å
O ×1 at 0.6099 0.2227 0.0968; neighbours 3 W at 1.94–2.17 Å, 1 Ca at 2.35 Å
O ×1 at 0.8170 0.8349 0.4252; neighbours 3 W at 1.99–2.07 Å, 1 Ca at 2.39 Å
O ×1 at 0.0001 0.0214 0.2348; neighbours 2 W at 2.00–2.07 Å, 2 Ca at 2.30–2.40 Å
O ×1 at 0.0166 0.9645 0.7640; neighbours 2 W at 1.96–2.07 Å, 2 Ca at 2.33 Å
O ×1 at 0.1660 0.1487 0.5721; neighbours 3 W at 2.05–2.18 Å, 1 Ca at 2.35 Å
O ×1 at 0.1387 0.7163 0.5716; neighbours 2 W at 1.91–2.68 Å, 2 Ca at 2.26–2.28 Å
O ×1 at 0.5661 0.9365 0.7580; neighbours 2 W at 1.97–2.48 Å, 2 Ca at 2.20–2.28 Å
O ×1 at 0.3705 0.7913 0.8990; neighbours 2 W at 2.03–2.05 Å, 2 Ca at 2.20–2.28 Å
O ×1 at 0.3077 0.8778 0.4259; neighbours 3 W at 2.02–2.24 Å, 1 Ca at 2.37 Å
O ×1 at 0.5081 0.4987 0.7754; neighbours 3 W at 2.06–2.19 Å, 1 Ca at 2.36 Å
O ×1 at 0.6836 0.6825 0.5784; neighbours 2 W at 1.95–2.08 Å, 2 Ca at 2.31 Å
O ×1 at 0.8314 0.8592 0.9138; neighbours 4 W at 2.08–2.11 Å
O ×1 at 0.8662 0.3243 0.9067; neighbours 3 W at 2.03–2.12 Å, 1 Ca at 2.31 Å
O ×1 at 0.0111 0.5234 0.7559; neighbours 3 W at 2.02–2.09 Å, 1 Ca at 2.33 Å
O ×1 at 0.3305 0.3448 0.9230; neighbours 3 W at 2.04–2.15 Å, 1 Ca at 2.26 Å
Volume 87.5 Å³ per formula unit, formation energy -12.81 eV per formula unit